Relaxed crystal structures (computed, ±0.03 eV per atom)

NaCu4P2ClO9
Space group P2_1/c (No. 14), 68 atoms in the conventional cell
Cell: a = 8.273 Å, b = 6.368 Å, c = 16.708 Å, β = 109.57 °
Na ×4 at 0.1543 0.0028 0.6741
Cu ×2 at 0.5000 0.0000 0.0000
Cu ×2 at 0.5000 0.5000 0.0000
Cu ×4 at 0.5997 0.7599 0.6647
Cu ×4 at 0.8261 0.7483 0.5539
Cu ×4 at 0.8055 0.9991 0.8493
P ×4 at 0.5382 0.2487 0.6937
P ×4 at 0.8771 0.2645 0.5157
Cl ×4 at 0.0777 0.2584 0.7912
O ×4 at 0.5251 0.0576 0.6366
O ×4 at 0.5694 0.4468 0.6507
O ×4 at 0.5935 0.7523 0.5495
O ×4 at 0.6363 0.7765 0.7880
O ×4 at 0.6732 0.2193 0.7817
O ×4 at 0.7554 0.4517 0.5085
O ×4 at 0.7862 0.0580 0.5169
O ×4 at 0.9315 0.2227 0.9338
O ×4 at 0.0420 0.2820 0.5917
Volume 207.3 Å³ per formula unit, formation energy -29.50 eV per formula unit

Na2Cu4P2ClO9
Space group Cmcm (No. 63), 72 atoms in the conventional cell
Cell: a = 13.510 Å, b = 10.339 Å, c = 6.362 Å
Na ×8 at 0.3077 0.0000 0.5000
Cu ×8 at 0.3849 0.6960 0.2500
Cu ×4 at 0.5000 0.5000 0.0000
Cu ×4 at 0.5000 0.1277 0.2500
P ×8 at 0.6671 0.2970 0.2500
Cl ×4 at 0.5000 0.8931 0.2500
O ×16 at 0.6246 0.3628 0.0528
O ×8 at 0.2799 0.8204 0.2500
O ×8 at 0.6442 0.1510 0.2500
O ×4 at 0.5000 0.5905 0.2500
Volume 222.2 Å³ per formula unit, formation energy -32.46 eV per formula unit

NaCu5Se2Cl3O8
Space group Pnma (No. 62), 76 atoms in the conventional cell
Cell: a = 17.629 Å, b = 6.422 Å, c = 10.446 Å
Na ×4 at 0.4056 0.2500 0.2689
Cu ×4 at 0.5993 0.2500 0.4981
Cu ×4 at 0.6322 0.2500 0.0017
Cu ×4 at 0.7184 0.2500 0.7228
Cu ×8 at 0.7377 0.0031 0.4663
Se ×4 at 0.4304 0.2500 0.5795
Se ×4 at 0.6144 0.7500 0.0843
Cl ×4 at 0.5868 0.2500 0.7469
Cl ×4 at 0.5353 0.2500 0.1360
Cl ×4 at 0.7537 0.2500 0.2294
O ×4 at 0.7738 0.7500 0.4030
O ×4 at 0.7046 0.2500 0.5430
O ×8 at 0.6505 0.9474 0.9910
O ×4 at 0.4933 0.2500 0.4566
O ×4 at 0.6702 0.7500 0.2134
O ×8 at 0.3747 0.0495 0.5277
Volume 295.6 Å³ per formula unit, formation energy -19.05 eV per formula unit